# Polymorphs of Tl2CrO4 (computed, machine-learned potential, ±5 kJ/mol)

a) Pnma, 122.1 Å³ per formula unit, energy above the lowest 2.6 kJ/mol
   Tl: 7 to 8 O at 2.57–3.08 Å
   Cr: 4 O at 1.65 Å
   O: 1 Cr at 1.65 Å, 3 to 4 Tl at 2.57–3.08 Å

b) C2/m, 120.9 Å³ per formula unit, energy above the lowest 0.0 kJ/mol
   Tl: 6 to 9 O at 2.63–3.09 Å
   Cr: 4 O at 1.65–1.67 Å
   O: 1 Cr at 1.65–1.67 Å, 2 to 4 Tl at 2.63–3.09 Å